Crystal structures (calculated, from a machine-learned potential, ±0.05 eV/atom)

### SmIr2Si2
Space group I4/mmm (No. 139), 10 atoms in the conventional cell
Cell: a = 4.062 Å, c = 9.989 Å
Sm ×2 at 0.5000 0.5000 0.5000
Si ×4 at 0.0000 0.0000 0.6231
Ir ×4 at 0.0000 0.5000 0.7500
Volume 82.4 Å³ per formula unit, formation energy -1.079 eV/atom
Same arrangement of atoms: NdCo2Ge2, UOs2Si2, LaAu2Si2, ThPt2Si2

### HgPb4
Space group R-3m (No. 166), 15 atoms in the conventional cell
Cell: a = 3.452 Å, c = 41.118 Å
Hg ×3 at 0.0000 0.0000 0.0000
Pb ×6 at 0.6667 0.3333 0.9367
Pb ×6 at 0.3333 0.6667 0.8676
Volume 141.4 Å³ per formula unit, formation energy 0.015 eV/atom
Same arrangement of atoms: Al4Si

### WTeS
Space group P3m1 (No. 156), 6 atoms in the conventional cell
Cell: a = 3.321 Å, c = 21.569 Å
Te ×1 at 0.3333 0.6667 0.5415
Te ×1 at 0.3333 0.6667 0.3668
W ×1 at 0.3333 0.6667 0.1476
W ×1 at 0.6667 0.3333 0.4542
S ×1 at 0.6667 0.3333 0.0775
S ×1 at 0.6667 0.3333 0.2179
Volume 103.0 Å³ per formula unit, formation energy -0.388 eV/atom
Same arrangement of atoms: MoTeSe

### Cs2CrN5O15
Space group P3_221 (No. 154), 69 atoms in the conventional cell
Cell: a = 11.017 Å, c = 9.652 Å
Cs ×3 at 0.0000 0.7041 0.3333
Cs ×3 at 0.5379 0.0000 0.1667
Cr ×3 at 0.6896 0.6896 0.0000
N ×6 at 0.3190 0.7542 0.5808
N ×6 at 0.2432 0.9004 0.9499
N ×3 at 0.0000 0.0896 0.3333
O ×6 at 0.2282 0.8627 0.8194
O ×6 at 0.3717 0.1927 0.2989
O ×6 at 0.7045 0.6801 0.3127
O ×6 at 0.8095 0.5067 0.0923
O ×6 at 0.1099 0.9121 0.5980
O ×6 at 0.3848 0.6924 0.5764
O ×3 at 0.9809 0.0000 0.6667
O ×6 at 0.3922 0.8907 0.5928
Volume 338.2 Å³ per formula unit, formation energy -0.822 eV/atom